# Relaxed crystal structures (calculated, from a machine-learned potential, ±0.05 eV/atom)

In3Ga
Space group I4/mmm (No. 139), 8 atoms in the conventional cell
Cell: a = 4.613 Å, c = 8.907 Å
In ×4 at 0.0000 0.5000 0.2500
In ×2 at 0.5000 0.5000 0.0000
Ga ×2 at 0.5000 0.5000 0.5000
Volume 94.8 Å³ per formula unit, formation energy 0.033 eV/atom

La3In2Ga3O12
Space group Ia-3d (No. 230), 160 atoms in the conventional cell
Cell: a = 12.899 Å
La ×24 at 0.6250 0.5000 0.7500
In ×16 at 0.0000 0.0000 0.0000
Ga ×24 at 0.3750 0.0000 0.2500
O ×96 at 0.5952 0.6944 0.7818
Volume 268.3 Å³ per formula unit, formation energy -2.826 eV/atom

Li2InGa
Space group F-43m (No. 216), 16 atoms in the conventional cell
Cell: a = 6.473 Å
Li ×4 at 0.7500 0.2500 0.7500
Li ×4 at 0.0000 0.5000 0.0000
In ×4 at 0.0000 0.0000 0.0000
Ga ×4 at 0.7500 0.2500 0.2500
Volume 67.8 Å³ per formula unit, formation energy -0.313 eV/atom

Mg2InGa
Space group Cmmm (No. 65), 8 atoms in the conventional cell
Cell: a = 6.232 Å, b = 8.435 Å, c = 3.140 Å
Mg ×4 at 0.2500 0.2500 0.0000
In ×2 at 0.5000 0.0000 0.5000
Ga ×2 at 0.0000 0.0000 0.5000
Volume 82.5 Å³ per formula unit, formation energy -0.109 eV/atom

MgInGaO4
Space group R3m (No. 160), 21 atoms in the conventional cell
Cell: a = 3.315 Å, c = 25.242 Å
Mg ×3 at 0.0000 0.0000 0.2160
In ×3 at 0.0000 0.0000 0.0021
Ga ×3 at 0.6667 0.3333 0.1209
O ×3 at 0.0000 0.0000 0.1235
O ×3 at 0.6667 0.3333 0.1981
O ×3 at 0.0000 0.0000 0.2947
O ×3 at 0.6667 0.3333 0.0447
Volume 80.1 Å³ per formula unit, formation energy -2.383 eV/atom

InGaN2
Space group P3m1 (No. 156), 4 atoms in the conventional cell
Cell: a = 3.350 Å, c = 5.477 Å
In ×1 at 0.6667 0.3333 0.9981
Ga ×1 at 0.3333 0.6667 0.4958
N ×1 at 0.3333 0.6667 0.1445
N ×1 at 0.6667 0.3333 0.6032
Volume 53.2 Å³ per formula unit, formation energy -0.282 eV/atom

In3GaN4
Space group P6_3mc (No. 186), 16 atoms in the conventional cell
Cell: a = 6.873 Å, c = 5.562 Å
In ×6 at 0.1694 0.8306 0.4980
Ga ×2 at 0.6667 0.3333 0.4995
N ×6 at 0.1765 0.8235 0.8860
N ×2 at 0.6667 0.3333 0.8487
Volume 113.8 Å³ per formula unit, formation energy -0.179 eV/atom

In2GaN3
Space group Ccce (No. 68), 48 atoms in the conventional cell, origin choice 2
Cell: a = 5.498 Å, b = 11.070 Å, c = 10.859 Å
In ×16 at 0.7448 0.3300 0.3876
Ga ×8 at 0.2500 0.0000 0.1510
N ×8 at 0.5000 0.0834 0.2500
N ×16 at 0.8783 0.3599 0.0751
Volume 82.6 Å³ per formula unit, formation energy 0.078 eV/atom